# Isostructural L2ZrSnO6, L = Ca, Sr and Ba, Fm-3m (No. 225) (computed, ±0.03 eV per atom)

compound   a (Å)  volume per formula unit (Å³)  L–O distance (Å)  energy of formation (eV per formula unit)
Ca2ZrSnO6  8.086  132.2                         2.86              -29.85
Sr2ZrSnO6  8.156  135.6                         2.88              -31.22
Ba2ZrSnO6  8.278  141.8                         2.93              -31.65

* * *

# BaZr2SnO6 polymorphs (±6 kJ/mol)

A) Cm, 144.6 Å³ per formula unit, relative energy 0.0 kJ/mol; a = 8.381 Å, b = 8.312 Å, c = 4.151 Å, β = 90.1 °
   Ba: 12 O at 2.77–3.31 Å
   Zr: 6 O at 1.99–2.23 Å
   Sn: 4 O at 2.25–2.42 Å
   O: 2 Zr at 1.99–2.23 Å, 0 to 2 Sn at 2.25–2.42 Å, 2 Ba at 2.77–3.31 Å

B) P1, 145.3 Å³ per formula unit, relative energy 5.5 kJ/mol; a = 8.284 Å, b = 8.375 Å, c = 8.377 Å, α = 89.9 °, β = 89.9 °, γ = 89.8 °
   Ba: 12 O at 2.70–3.44 Å
   Zr: 6 O at 1.99–2.26 Å
   Sn: 4 O at 2.18–2.90 Å
   O: 2 Zr at 1.99–2.26 Å, 1 to 3 Ba at 2.70–3.44 Å, 0 to 2 Sn at 2.18–2.90 Å

C) C2, 145.8 Å³ per formula unit, relative energy 9.8 kJ/mol; a = 11.815 Å, b = 11.813 Å, c = 8.355 Å, β = 90.1 °
   Ba: 12 O at 2.74–3.16 Å
   Zr: 6 O at 1.99–2.23 Å
   Sn: 3 to 4 O at 2.20–2.89 Å
   O: 2 Zr at 1.99–2.23 Å, 0 to 2 Sn at 2.20–2.89 Å, 1 to 3 Ba at 2.74–3.16 Å

* * *

# Relaxed crystal structures (±0.05 eV per atom)

Na6Zr2Sn2Si5SO24
Space group P1 (No. 1), 120 atoms in the conventional cell
Cell: a = 8.980 Å, b = 8.981 Å, c = 22.217 Å, α = 90.32 °, β = 90.20 °, γ = 119.95 °
Na: neighbours 6 to 8 O at 2.28–3.03 Å
Zr: neighbours 6 O at 1.95–2.34 Å
Si: neighbours 4 O at 1.60–1.64 Å
Sn: neighbours 6 O at 1.96–2.38 Å
S: neighbours 4 O at 1.45–1.48 Å
O: neighbours 0 to 1 Si at 1.60–1.64 Å, 0 to 1 Sn at 1.96–2.38 Å, 0 to 3 Na at 2.28–3.03 Å, 0 to 1 Zr at 1.95–2.34 Å, 0 to 1 S at 1.45–1.48 Å
Volume 517.4 Å³ per formula unit, formation energy -108.29 eV per formula unit

MgWCl4O
Space group C2/m (No. 12), 14 atoms in the conventional cell
Cell: a = 11.810 Å, b = 3.780 Å, c = 8.050 Å, β = 128.89 °
Mg ×2 at 0.5000 0.0000 0.5000
W ×2 at 0.5000 0.5000 0.0000
Cl ×4 at 0.7439 0.0000 0.8269
Cl ×4 at 0.5642 0.5000 0.3581
O ×2 at 0.0000 0.5000 0.0000
Volume 139.8 Å³ per formula unit, formation energy -11.11 eV per formula unit

EuPO4
Space group P2_1/c (No. 14), 24 atoms in the conventional cell
Cell: a = 6.327 Å, b = 6.846 Å, c = 7.985 Å, β = 126.21 °
Eu ×4 at 0.8158 0.6553 0.2185
P ×4 at 0.3103 0.6616 0.1971
O ×4 at 0.5911 0.7112 0.3782
O ×4 at 0.3388 0.6023 0.0260
O ×4 at 0.1872 0.9969 0.7500
O ×4 at 0.1179 0.6644 0.6158
Volume 69.8 Å³ per formula unit, formation energy -19.28 eV per formula unit

TiAu3
Space group I4/mmm (No. 139), 8 atoms in the conventional cell
Cell: a = 4.173 Å, c = 7.566 Å
Ti ×2 at 0.0000 0.0000 0.0000
Au ×4 at 0.0000 0.5000 0.2500
Au ×2 at 0.5000 0.5000 0.0000
Volume 65.9 Å³ per formula unit, formation energy -1.18 eV per formula unit
Same arrangement of atoms: Li3Ag, TlIn3, RuAu3

* * *

# Isostructural ZrMSn, M = Co, Rh and Ir, P-62m (No. 189) (±5 kJ/mol per atom)

- ZrCoSn: a 7.078 Å, c 3.597 Å, volume per formula unit 52.0 Å³, formation energy from the elements -171 kJ/mol
- ZrRhSn: a 7.301 Å, c 3.621 Å, volume per formula unit 55.7 Å³, formation energy from the elements -254 kJ/mol
- ZrIrSn: a 7.284 Å, c 3.690 Å, volume per formula unit 56.5 Å³, formation energy from the elements -241 kJ/mol

* * *

# BaSrZr2O6 polymorphs (±6 kJ/mol)

a) Cmmm, 142.5 Å³ per formula unit, energy above the lowest 0.0 kJ/mol; a = 8.236 Å, b = 8.289 Å, c = 4.176 Å
   Ba (0.500, 0.000, 0.000): 12 O at 2.76–3.16 Å
   Sr (0.000, 0.000, 0.000): 12 O at 2.72–3.14 Å
   Zr (0.750, 0.750, 0.500): 6 O at 2.08–2.10 Å
   O (0.750, 0.750, 0.000): 2 Zr at 2.09 Å, 2 Ba at 2.92 Å, 2 Sr at 2.92 Å
   O (0.788, 0.000, 0.500): 2 Zr at 2.10 Å, 2 Sr at 2.72 Å, 2 Ba at 3.16 Å
   O (0.000, 0.283, 0.500): 2 Zr at 2.08 Å, 2 Ba at 2.76 Å, 2 Sr at 3.14 Å

b) P4/mmm, 143.5 Å³ per formula unit, energy above the lowest 3.6 kJ/mol; a = 4.155 Å, c = 8.311 Å
   Ba (0.500, 0.500, 0.000): 12 O at 2.94–2.97 Å
   Sr (0.500, 0.500, 0.500): 12 O at 2.90–2.94 Å
   Zr (0.000, 0.000, 0.747): 6 O at 2.05–2.10 Å
   O (0.500, 0.000, 0.744): 2 Zr at 2.08 Å, 2 Sr at 2.90 Å, 2 Ba at 2.97 Å
   O (0.000, 0.000, 0.500): 2 Zr at 2.05 Å, 4 Sr at 2.94 Å
   O (0.000, 0.000, 0.000): 2 Zr at 2.10 Å, 4 Ba at 2.94 Å

* * *

# SrCa3Zr16P24O96 polymorphs (±20 kcal/mol)

a) P-1, 2021.4 Å³ per formula unit, relative energy 0.8 kcal/mol
   Sr: 6 O at 2.53–2.57 Å
   Ca: 6 O at 2.44–2.48 Å
   Zr: 6 O at 2.00–2.15 Å
   P: 4 O at 1.52–1.54 Å
   O: 1 P at 1.52–1.54 Å, 1 Zr at 2.00–2.15 Å, 0 to 1 Ca at 2.44–2.48 Å, 0 to 1 Sr at 2.53–2.57 Å

b) R-3, 2019.5 Å³ per formula unit, relative energy 0.0 kcal/mol

* * *

# SrMg14Zr polymorphs (±2 kcal/mol)

1) P-6m2, 388.0 Å³ per formula unit, relative energy 0.0 kcal/mol
   Sr: 12 Mg at 3.30–3.33 Å
   Mg: 10 to 12 Mg at 3.09–3.43 Å, 0 to 2 Zr at 3.11–3.29 Å, 0 to 2 Sr at 3.30–3.33 Å
   Zr: 12 Mg at 3.11–3.29 Å
2) Amm2, 388.6 Å³ per formula unit, relative energy 7.5 kcal/mol
   Sr: 10 Mg at 3.23–3.33 Å, 2 Zr at 3.34 Å
   Mg: 8 to 12 Mg at 3.11–3.45 Å, 0 to 2 Zr at 3.10–3.44 Å, 0 to 2 Sr at 3.23–3.33 Å
   Zr: 10 Mg at 3.10–3.44 Å, 2 Sr at 3.34 Å

* * *

# Sr2ZrTiO6 polymorphs (±1.5 kcal/mol)

1) Amm2, 131.0 Å³ per formula unit, energy above the lowest 6.5 kcal/mol; a = 7.944 Å, b = 5.718 Å, c = 5.770 Å
   Sr (0.738, 0.000, 0.522): 12 O at 2.65–3.12 Å
   Zr (0.000, 0.000, 0.001): 6 O at 2.01–2.08 Å
   Ti (0.500, 0.000, 0.031): 6 O at 1.85–2.22 Å
   O (0.500, 0.744, 0.741): 2 Ti at 1.85–2.22 Å, 4 Sr at 2.71–2.86 Å
   O (0.000, 0.756, 0.739): 2 Zr at 2.01–2.06 Å, 4 Sr at 2.80–3.02 Å
   O (0.738, 0.000, 0.982): 1 Ti at 1.91 Å, 1 Zr at 2.08 Å, 4 Sr at 2.65–3.12 Å
2) Fm-3m, 128.5 Å³ per formula unit, energy above the lowest 2.9 kcal/mol; a = 8.010 Å
   Sr (0.750, 0.750, 0.750): 12 O at 2.83 Å
   Zr (0.500, 0.500, 0.000): 6 O at 2.06 Å
   Ti (0.500, 0.000, 0.000): 6 O at 1.94 Å
   O (0.743, 0.000, 0.000): 1 Ti at 1.94 Å, 1 Zr at 2.06 Å, 4 Sr at 2.83 Å
3) I4/m, 127.2 Å³ per formula unit, energy above the lowest 0.0 kcal/mol; a = 5.615 Å, c = 8.069 Å
   Sr (0.000, 0.500, 0.750): 12 O at 2.61–3.08 Å
   Zr (0.000, 0.000, 0.500): 6 O at 2.07 Å
   Ti (0.500, 0.500, 0.500): 6 O at 1.95 Å
   O (0.500, 0.500, 0.743): 1 Ti at 1.96 Å, 1 Zr at 2.07 Å, 4 Sr at 2.81 Å
   O (0.285, 0.800, 0.000): 1 Ti at 1.95 Å, 1 Zr at 2.07 Å, 4 Sr at 2.61–3.08 Å

* * *

# Isostructural Sr2ZrMO6, M = Ti, Mn, Fe and Co, Fm-3m (No. 225) (±0.03 eV/atom)

compound: Sr2ZrTiO6, Sr2ZrMnO6, Sr2ZrFeO6, Sr2ZrCoO6
a (Å): 8.010, 7.884, 7.861, 7.829
M–O distance (Å): 1.94, 1.89, 1.88, 1.87
energy of formation (eV/atom): -3.546, -3.117, -2.900, -2.786

* * *

# Relaxed crystal structure (±0.03 eV per atom)

### Sr2Zr7O16
Space group R-3 (No. 148), 75 atoms in the conventional cell
Cell: a = 6.385 Å, c = 26.714 Å
Sr ×6 at 0.3333 0.6667 0.0003
Zr ×18 at 0.9981 0.3689 0.1150
Zr ×3 at 0.0000 0.0000 0.0000
O ×18 at 0.9948 0.2752 0.0422
O ×18 at 0.9559 0.3462 0.1966
O ×6 at 0.6667 0.3333 0.0965
O ×6 at 0.3333 0.6667 0.2380
Volume 314.4 Å³ per formula unit, formation energy -93.83 eV per formula unit
Same arrangement of atoms: Ba2Zr7O16, Sr2Hf7O16, Ca2Hf7O16, Ba2Hf7O16